# Crystal structure (calculated, from a machine-learned potential, ±0.03 eV/atom)

Li4Fe3Ti3Nb2O16
Space group P1 (No. 1), 28 atoms in the conventional cell
Cell: a = 5.896 Å, b = 5.952 Å, c = 9.694 Å, α = 89.23 °, β = 89.82 °, γ = 60.42 °
Li ×1 at 0.3383 0.3300 0.0955
Li ×1 at 0.9916 0.9997 0.0141
Li ×1 at 0.9992 0.0087 0.5077
Li ×1 at 0.6660 0.6609 0.5923
Ti ×1 at 0.8353 0.3499 0.2695
Ti ×1 at 0.6564 0.1713 0.7770
Ti ×1 at 0.1450 0.1986 0.7867
Nb ×1 at 0.3338 0.3365 0.5021
Nb ×1 at 0.6416 0.7013 0.0139
Fe ×1 at 0.1680 0.6554 0.7891
Fe ×1 at 0.8319 0.8325 0.2919
Fe ×1 at 0.3421 0.8277 0.2898
O ×1 at 0.4816 0.0374 0.6646
O ×1 at 0.3519 0.3001 0.8942
O ×1 at 0.9930 0.0144 0.6946
O ×1 at 0.9989 0.0083 0.2002
O ×1 at 0.8356 0.3278 0.8980
O ×1 at 0.1694 0.6663 0.4278
O ×1 at 0.6797 0.6437 0.3885
O ×1 at 0.5222 0.9644 0.1412
O ×1 at 0.6580 0.1859 0.4107
O ×1 at 0.1596 0.1855 0.4086
O ×1 at 0.4942 0.4643 0.6628
O ×1 at 0.0349 0.4636 0.6585
O ×1 at 0.9715 0.4975 0.1503
O ×1 at 0.5405 0.4949 0.1492
O ×1 at 0.8305 0.8336 0.9050
O ×1 at 0.3298 0.8398 0.9084
Volume 295.8 Å³ per formula unit, formation energy -2.608 eV/atom

---

# Crystal structures (±0.05 eV/atom)

Li5MnF8
Space group Immm (No. 71), 28 atoms in the conventional cell
Cell: a = 5.545 Å, b = 5.679 Å, c = 8.701 Å
Li ×8 at 0.2500 0.7500 0.7500; neighbours 6 F at 1.99–2.18 Å
Li ×2 at 0.0000 0.5000 0.0000; neighbours 6 F at 1.96 Å
Mn ×2 at 0.0000 0.0000 0.0000; neighbours 6 F at 1.84–2.07 Å
F ×4 at 0.5000 0.0000 0.7257; neighbours 5 Li at 1.96–2.00 Å
F ×8 at 0.7290 0.7345 0.5000; neighbours 1 Mn at 1.84 Å, 3 Li at 1.97–2.18 Å
F ×4 at 0.0000 0.0000 0.7626; neighbours 4 Li at 1.99 Å, 1 Mn at 2.07 Å
Volume 137.0 Å³ per formula unit, formation energy -3.031 eV/atom

---

YFe2O4
Space group R-3m (No. 166), 21 atoms in the conventional cell
Cell: a = 3.472 Å, c = 24.861 Å
Y ×3 at 0.0000 0.0000 0.0000; neighbours 8 O at 2.26–3.19 Å
Fe ×6 at 0.0000 0.0000 0.7871; neighbours 5 O at 1.95–2.10 Å
O ×6 at 0.0000 0.0000 0.8717; neighbours 4 Fe at 2.01–2.10 Å, 1 Y at 3.19 Å
O ×6 at 0.3333 0.6667 0.9579; neighbours 1 Fe at 1.95 Å, 3 Y at 2.26 Å
Volume 86.5 Å³ per formula unit, formation energy -2.434 eV/atom

---

PbBrCl
Space group Pnma (No. 62), 12 atoms in the conventional cell
Cell: a = 7.708 Å, b = 4.545 Å, c = 9.124 Å
Pb ×4 at 0.2503 0.2500 0.4001; neighbours 4 Cl at 2.87–3.14 Å, 5 Br at 2.99–3.55 Å
Br ×4 at 0.9723 0.7500 0.3319; neighbours 5 Pb at 2.99–3.55 Å
Cl ×4 at 0.8586 0.7500 0.9313; neighbours 4 Pb at 2.87–3.14 Å
Volume 79.9 Å³ per formula unit, formation energy -1.093 eV/atom

---

LiNdMn4O12
Space group P4/mmm (No. 123), 18 atoms in the conventional cell
Cell: a = 5.193 Å, c = 7.445 Å
Li ×1 at 0.5000 0.5000 0.0000
Nd ×1 at 0.0000 0.0000 0.5000; neighbours 12 O at 2.51–2.60 Å
Mn ×4 at 0.0000 0.5000 0.7620; neighbours 6 O at 1.77–1.95 Å
O ×8 at 0.2433 0.2433 0.7359; neighbours 2 Mn at 1.85 Å, 1 Nd at 2.51 Å
O ×2 at 0.0000 0.5000 0.5000; neighbours 2 Mn at 1.95 Å, 2 Nd at 2.60 Å
O ×2 at 0.0000 0.5000 0.0000; neighbours 2 Mn at 1.77 Å
Volume 200.8 Å³ per formula unit, formation energy -1.566 eV/atom

---

Ce3Co3Al4
Space group Pnma (No. 62), 40 atoms in the conventional cell
Cell: a = 24.466 Å, b = 4.214 Å, c = 7.012 Å
Ce ×4 at 0.5366 0.2500 0.1476; neighbours 6 Co at 2.81–3.89 Å, 6 Al at 3.14–3.28 Å, 7 Ce at 3.44–4.98 Å
Ce ×4 at 0.6329 0.2500 0.5224; neighbours 4 Co at 2.31–3.05 Å, 8 Al at 3.15–3.26 Å, 6 Ce at 3.53–4.98 Å
Ce ×4 at 0.6727 0.2500 0.0254; neighbours 7 Co at 2.94–3.77 Å, 8 Al at 3.09–3.16 Å, 5 Ce at 3.44–4.21 Å
Al ×4 at 0.9626 0.2500 0.9864; neighbours 4 Co at 2.57–2.61 Å, 3 Al at 2.80–2.87 Å, 5 Ce at 3.14–3.17 Å
Al ×4 at 0.7852 0.2500 0.2244; neighbours 3 Co at 2.53 Å, 3 Al at 2.79–2.84 Å, 5 Ce at 3.09–3.23 Å
Al ×4 at 0.7869 0.2500 0.8265; neighbours 4 Co at 2.54–2.63 Å, 3 Al at 2.79–2.84 Å, 5 Ce at 3.12–3.19 Å
Al ×4 at 0.9075 0.2500 0.3473; neighbours 3 Co at 2.54–2.64 Å, 1 Al at 2.87 Å, 7 Ce at 3.14–3.28 Å
Co ×4 at 0.5531 0.2500 0.6991; neighbours 6 Ce at 2.31–3.89 Å, 5 Al at 2.54–2.61 Å
Co ×4 at 0.7285 0.2500 0.5265; neighbours 5 Ce at 2.34–3.77 Å, 6 Al at 2.53–2.56 Å
Co ×4 at 0.8900 0.2500 0.7190; neighbours 3 Al at 2.58–2.64 Å, 6 Ce at 2.81–3.05 Å
Volume 180.7 Å³ per formula unit, formation energy -0.529 eV/atom

---

LiTl2YCl6
Space group P-1 (No. 2), 20 atoms in the conventional cell
Cell: a = 7.193 Å, b = 7.205 Å, c = 10.031 Å, α = 89.86 °, β = 89.86 °, γ = 87.94 °
Li ×1 at 0.0000 0.0000 0.5000; neighbours 6 Cl at 2.51–2.60 Å
Li ×1 at 0.5000 0.5000 0.0000; neighbours 6 Cl at 2.50–2.57 Å
Y ×1 at 0.0000 0.0000 0.0000; neighbours 6 Cl at 2.60 Å
Y ×1 at 0.5000 0.5000 0.5000; neighbours 6 Cl at 2.61 Å
Tl ×2 at 0.9953 0.4944 0.2403; neighbours 6 Cl at 3.17–3.46 Å
Tl ×2 at 0.4946 0.9975 0.2538; neighbours 7 Cl at 3.26–3.57 Å
Cl ×2 at 0.2781 0.2200 0.5010; neighbours 1 Li at 2.60 Å, 1 Y at 2.62 Å, 2 Tl at 3.31 Å
Cl ×2 at 0.7798 0.2708 0.5515; neighbours 1 Li at 2.52 Å, 1 Y at 2.61 Å, 2 Tl at 3.17–3.42 Å
Cl ×2 at 0.9476 0.0523 0.2548; neighbours 1 Li at 2.51 Å, 1 Y at 2.61 Å, 2 Tl at 3.22–3.30 Å
Cl ×2 at 0.2501 0.2539 1.0000; neighbours 1 Li at 2.57 Å, 1 Y at 2.61 Å, 3 Tl at 3.46–3.57 Å
Cl ×2 at 0.2553 0.7449 0.0519; neighbours 1 Li at 2.50 Å, 1 Y at 2.60 Å, 2 Tl at 3.25–3.26 Å
Cl ×2 at 0.4479 0.5531 0.7546; neighbours 1 Li at 2.52 Å, 1 Y at 2.61 Å, 2 Tl at 3.22–3.28 Å
Volume 259.8 Å³ per formula unit, formation energy -1.940 eV/atom

---

Os
Space group R-3m (No. 166), 12 atoms in the conventional cell
Cell: a = 2.719 Å, c = 26.149 Å
Os ×6 at 0.0000 0.0000 0.2906; neighbours 12 Os at 2.68–2.73 Å
Os ×6 at 0.6667 0.3333 0.4593; neighbours 12 Os at 2.64–2.72 Å
Volume 14.0 Å³ per formula unit, formation energy 0.073 eV/atom

---

Na10Ti4Ta4Si11SO48
Space group P1 (No. 1), 234 atoms in the conventional cell
Cell: a = 8.828 Å, b = 15.288 Å, c = 21.830 Å, α = 89.81 °, β = 89.93 °, γ = 89.92 °
Na: neighbours 6 to 8 O at 2.31–3.04 Å
Ta: neighbours 6 O at 1.88–2.04 Å
Ti: neighbours 6 O at 1.81–2.32 Å
Si: neighbours 4 O at 1.59–1.65 Å
S: neighbours 4 O at 1.46–1.48 Å
O: neighbours 0 to 1 S at 1.46–1.48 Å, 0 to 1 Ti at 1.81–2.32 Å, 0 to 1 Si at 1.59–1.65 Å, 0 to 3 Na at 2.31–3.04 Å, 0 to 1 Ta at 1.88–2.04 Å
Volume 982.1 Å³ per formula unit, formation energy -2.914 eV/atom